# Crystal structures (computed, machine-learned potential, ±1.2 kcal/mol per atom)

Zn3Ti3N
Space group Fd-3m (No. 227), 112 atoms in the conventional cell
Cell: a = 11.435 Å
Ti ×48; neighbours 2 N at 2.12 Å, 6 Zn at 2.68–3.02 Å, 4 Ti at 2.92 Å
Zn ×16; neighbours 6 Zn at 2.48 Å, 6 Ti at 3.01 Å
Zn ×32; neighbours 6 Zn at 2.48–2.73 Å, 6 Ti at 2.68–3.02 Å
N ×16; neighbours 6 Ti at 2.12 Å
Volume 93.5 Å³ per formula unit, formation energy −117 kcal/mol

Zn2TiN2
Space group C2/m (No. 12), 20 atoms in the conventional cell
Cell: a = 9.926 Å, b = 4.313 Å, c = 6.020 Å, β = 113.41 °
Ti ×4; neighbours 3 N at 1.90–2.07 Å, 1 Ti at 2.85 Å
Zn ×4; neighbours 5 N at 2.16–2.37 Å
Zn ×4; neighbours 4 N at 2.09–2.17 Å
N ×4; neighbours 1 Ti at 1.90 Å, 5 Zn at 2.09–2.37 Å
N ×4; neighbours 2 Ti at 1.91–2.07 Å, 4 Zn at 2.16–2.34 Å
Volume 59.1 Å³ per formula unit, formation energy −35 kcal/mol

ZrTiN2
Space group P4/mmm (No. 123), 4 atoms in the conventional cell
Cell: a = 3.130 Å, c = 4.415 Å
Zr ×1; neighbours 6 N at 2.21 Å
Ti ×1; neighbours 6 N at 2.21 Å
N ×1; neighbours 2 Zr at 2.21 Å, 4 Ti at 2.21 Å
N ×1; neighbours 2 Ti at 2.21 Å, 4 Zr at 2.21 Å
Volume 43.2 Å³ per formula unit, formation energy −163 kcal/mol

ZrTiN2
Space group R-3m (No. 166), 12 atoms in the conventional cell
Cell: a = 3.122 Å, c = 15.178 Å
Zr ×3; neighbours 6 N at 2.24 Å
Ti ×3; neighbours 6 N at 2.16 Å
N ×6; neighbours 3 Ti at 2.16 Å, 3 Zr at 2.24 Å
Volume 42.7 Å³ per formula unit, formation energy −165 kcal/mol

TlN
Space group P6_3mc (No. 186), 4 atoms in the conventional cell
Cell: a = 3.650 Å, c = 5.923 Å
Tl ×2; neighbours 4 N at 2.23 Å
N ×2; neighbours 4 Tl at 2.23 Å
Volume 34.2 Å³ per formula unit, formation energy 41 kcal/mol

TlN
Space group Fm-3m (No. 225), 8 atoms in the conventional cell
Cell: a = 4.841 Å
Tl ×4; neighbours 6 N at 2.42 Å
N ×4; neighbours 6 Tl at 2.42 Å
Volume 28.4 Å³ per formula unit, formation energy 52 kcal/mol

TlN
Space group F-43m (No. 216), 8 atoms in the conventional cell
Cell: a = 5.153 Å
Tl ×4; neighbours 4 N at 2.23 Å
N ×4; neighbours 4 Tl at 2.23 Å
Volume 34.2 Å³ per formula unit, formation energy 42 kcal/mol

TlN3
Space group I4/mcm (No. 140), 16 atoms in the conventional cell
Cell: a = 6.137 Å, c = 7.277 Å
Tl ×4; neighbours 8 N at 3.00 Å
N ×8; neighbours 1 N at 1.18 Å, 4 Tl at 3.00 Å
N ×4; neighbours 2 N at 1.18 Å
Volume 68.5 Å³ per formula unit, formation energy 53 kcal/mol